# Crystal structures of Li2FeP4O12 (calculated, machine-learned potential, ±3 kcal/mol)

1) Pnma, 214.4 Å³ per formula unit, relative energy 0.0 kcal/mol; a = 9.303 Å, b = 9.241 Å, c = 9.977 Å
   Li: 4 O at 1.98–2.09 Å
   Fe: 6 O at 2.00–2.22 Å
   P: 4 O at 1.47–1.59 Å
   O: 1 to 2 P at 1.47–1.59 Å, 0 to 2 Li at 1.98–2.09 Å, 0 to 1 Fe at 2.00–2.22 Å
2) P2_1/c, 250.7 Å³ per formula unit, relative energy 17.1 kcal/mol; a = 7.379 Å, b = 12.342 Å, c = 12.063 Å, β = 114.1 °
   Li: 3 to 4 O at 1.87–2.21 Å
   Fe: 6 O at 2.04–2.21 Å
   P: 4 O at 1.47–1.62 Å
   O: 1 to 2 P at 1.47–1.62 Å, 0 to 2 Li at 1.87–2.21 Å, 0 to 1 Fe at 2.04–2.21 Å
3) P-1, 226.3 Å³ per formula unit, relative energy 12.8 kcal/mol; a = 5.164 Å, b = 7.004 Å, c = 7.063 Å, α = 108.3 °, β = 94.1 °, γ = 108.2 °
   Li: 5 O at 1.93–2.24 Å
   Fe: 4 O at 1.99 Å
   P: 4 O at 1.46–1.60 Å
   O: 1 to 2 P at 1.46–1.60 Å, 0 to 2 Li at 1.93–2.24 Å, 0 to 1 Fe at 1.99 Å


# Crystal structures of Li2FeP5O15 (±15 kJ/mol)

1) P2_1/m, 283.5 Å³ per formula unit, energy above the lowest 0.0 kJ/mol
   Li: 4 O at 1.88–2.36 Å
   Fe: 6 O at 1.93–2.06 Å
   P: 4 O at 1.46–1.61 Å
   O: 1 to 2 P at 1.46–1.61 Å, 0 to 1 Fe at 1.93–2.06 Å, 0 to 2 Li at 1.88–2.36 Å

2) P2/c, 340.2 Å³ per formula unit, energy above the lowest 10.8 kJ/mol
   Li: 3 O at 1.85–1.93 Å
   Fe: 6 O at 1.98–2.00 Å
   P: 4 O at 1.47–1.60 Å
   O: 1 to 2 P at 1.47–1.60 Å, 0 to 1 Fe at 1.98–2.00 Å, 0 to 2 Li at 1.85–1.93 Å


# Crystal structures of Li2FePO4F (±6 kJ/mol)

1) Pnma, 90.7 Å³ per formula unit, relative energy 0.0 kJ/mol; a = 10.356 Å, b = 6.458 Å, c = 10.845 Å
   Li: 0 to 1 F at 1.85–1.87 Å, 4 O at 2.00–2.22 Å
   Fe: 4 O at 2.03–2.11 Å, 2 F at 2.15 Å
   P: 4 O at 1.52–1.54 Å
   O: 1 P at 1.52–1.54 Å, 1 to 3 Li at 2.00–2.22 Å, 0 to 2 Fe at 2.03–2.11 Å
   F: 1 Li at 1.85–1.87 Å, 2 Fe at 2.15 Å

2) P2_1/c, 89.9 Å³ per formula unit, relative energy 15.2 kJ/mol; a = 12.843 Å, b = 4.974 Å, c = 12.880 Å, β = 119.1 °
   Li: 4 O at 2.01–2.44 Å, 1 to 2 F at 1.91–2.12 Å
   Fe: 2 F at 2.05–2.28 Å, 4 O at 2.05–2.12 Å
   P: 4 O at 1.53–1.55 Å
   O: 1 P at 1.53–1.55 Å, 2 Li at 2.01–2.44 Å, 1 Fe at 2.05–2.12 Å
   F: 2 Fe at 2.05–2.28 Å, 3 to 4 Li at 1.91–2.12 Å

3) Pbcn, 90.2 Å³ per formula unit, relative energy 25.0 kJ/mol; a = 4.960 Å, b = 12.917 Å, c = 11.268 Å
   Li: 4 O at 1.96–2.37 Å, 2 F at 1.97–2.26 Å
   Fe: 4 O at 2.03–2.17 Å, 2 F at 2.05–2.18 Å
   P: 4 O at 1.51–1.56 Å
   O: 1 P at 1.51–1.56 Å, 0 to 2 Fe at 2.03–2.17 Å, 1 to 3 Li at 1.96–2.37 Å
   F: 2 Fe at 2.05–2.18 Å, 4 Li at 1.97–2.26 Å


# Crystal structures of Li2FePO5 (±1.4 kcal/mol)

A) P4/nmm, 87.8 Å³ per formula unit, relative energy 0.0 kcal/mol
   Li: 6 O at 2.06–2.37 Å
   Fe: 6 O at 1.78–2.56 Å
   P: 4 O at 1.53 Å
   O: 1 to 2 Fe at 1.78–2.56 Å, 2 to 4 Li at 2.06–2.37 Å, 0 to 1 P at 1.53 Å

B) Pmc2_1, 89.2 Å³ per formula unit, relative energy 4.8 kcal/mol
   Li: 5 to 6 O at 1.88–2.40 Å
   Fe: 5 O at 1.77–2.06 Å
   P: 4 O at 1.53 Å
   O: 1 Fe at 1.77–2.06 Å, 2 to 3 Li at 1.88–2.40 Å, 0 to 1 P at 1.53 Å

C) P2_1/c, 90.3 Å³ per formula unit, relative energy 3.4 kcal/mol
   Li: 4 to 5 O at 1.90–2.46 Å
   Fe: 5 to 6 O at 1.86–2.17 Å
   P: 4 O at 1.52–1.55 Å
   O: 0 to 1 P at 1.52–1.55 Å, 1 to 3 Li at 1.90–2.46 Å, 0 to 2 Fe at 1.86–2.17 Å

D) Pc, 103.6 Å³ per formula unit, relative energy 2.2 kcal/mol
   Li: 4 O at 1.86–2.18 Å
   Fe: 4 O at 1.81–1.93 Å
   P: 4 O at 1.50–1.58 Å
   O: 0 to 1 P at 1.50–1.58 Å, 0 to 2 Fe at 1.81–1.93 Å, 1 to 2 Li at 1.86–2.18 Å